# Crystal structures (computed, from a machine-learned potential, ±0.03 eV/atom)

### Ir2ReN10Cl10
Space group P-1 (No. 2), 23 atoms in the conventional cell
Cell: a = 6.243 Å, b = 6.508 Å, c = 12.686 Å, α = 95.41 °, β = 96.40 °, γ = 105.01 °
Re ×1 at 0.0000 0.0000 0.0000; neighbours 6 Cl at 2.25–2.30 Å
Ir ×2 at 0.7243 0.4642 0.2619; neighbours 5 N at 1.71–2.39 Å, 2 Cl at 2.32–2.81 Å
N ×2 at 0.5821 0.6791 0.2019; neighbours 1 Ir at 2.00 Å
N ×2 at 0.4678 0.5409 0.3762; neighbours 1 Cl at 1.53 Å, 1 Ir at 2.39 Å
N ×2 at 0.8741 0.7712 0.3881; neighbours 1 Cl at 1.52 Å, 1 Ir at 2.35 Å
N ×2 at 0.5296 0.2404 0.1936; neighbours 1 Ir at 1.72 Å
N ×2 at 0.9609 0.5212 0.2018; neighbours 1 Ir at 1.71 Å
Cl ×2 at 0.2693 0.8297 0.0207; neighbours 1 Re at 2.25 Å
Cl ×2 at 0.9955 0.0324 0.1804; neighbours 1 Re at 2.28 Å
Cl ×2 at 0.7334 0.6756 0.9800; neighbours 1 Re at 2.30 Å
Cl ×2 at 0.8261 0.2930 0.4041; neighbours 1 Ir at 2.32 Å
Cl ×2 at 0.3473 0.2657 0.5670; neighbours 2 N at 1.52 Å, 1 Ir at 2.81 Å
Volume 490.7 Å³ per formula unit, formation energy 1.283 eV/atom

---

### BaCaCeSnO6
Space group P222 (No. 16), 40 atoms in the conventional cell
Cell: a = 8.326 Å, b = 8.338 Å, c = 8.359 Å
Ba ×1 at 0.0000 0.0000 0.0000; neighbours 12 O at 2.84–3.11 Å
Ba ×1 at 0.5000 0.5000 0.5000; neighbours 12 O at 2.83–3.02 Å
Ba ×1 at 0.5000 0.0000 0.0000; neighbours 12 O at 2.64–3.24 Å
Ba ×1 at 0.0000 0.0000 0.5000; neighbours 12 O at 2.66–3.50 Å
Ca ×1 at 0.0000 0.5000 0.5000; neighbours 8 O at 2.41–2.98 Å
Ca ×1 at 0.5000 0.5000 0.0000; neighbours 8 O at 2.43–2.82 Å
Ca ×1 at 0.5000 0.0000 0.5000; neighbours 8 O at 2.38–3.09 Å
Ca ×1 at 0.0000 0.5000 0.0000; neighbours 4 O at 2.40 Å
Ce ×4 at 0.2515 0.2552 0.2501; neighbours 6 O at 2.18–2.24 Å
Sn ×4 at 0.7483 0.7444 0.7496; neighbours 6 O at 2.04–2.08 Å
O ×4 at 0.9900 0.7010 0.7945; neighbours 1 Sn at 2.08 Å, 1 Ce at 2.24 Å, 2 Ca at 2.40–2.98 Å, 2 Ba at 3.03–3.50 Å
O ×4 at 0.7114 0.7634 0.9919; neighbours 1 Sn at 2.05 Å, 1 Ce at 2.19 Å, 2 Ba at 2.64–3.11 Å, 1 Ca at 2.82 Å
O ×4 at 0.7854 0.9894 0.7359; neighbours 1 Sn at 2.07 Å, 1 Ce at 2.24 Å, 3 Ba at 2.66–3.24 Å, 1 Ca at 3.09 Å
O ×4 at 0.5097 0.7935 0.6963; neighbours 1 Sn at 2.08 Å, 1 Ce at 2.23 Å, 1 Ca at 2.38 Å, 2 Ba at 2.95–3.07 Å
O ×4 at 0.7978 0.7073 0.5103; neighbours 1 Sn at 2.07 Å, 1 Ce at 2.24 Å, 1 Ca at 2.41 Å, 2 Ba at 2.97–3.02 Å
O ×4 at 0.6911 0.5079 0.7802; neighbours 1 Sn at 2.04 Å, 1 Ce at 2.18 Å, 1 Ca at 2.43 Å, 1 Ba at 2.83 Å
Volume 145.1 Å³ per formula unit, formation energy -3.029 eV/atom

---

### KZn2BCl2O3
Space group R32 (No. 155), 27 atoms in the conventional cell
Cell: a = 4.934 Å, c = 26.100 Å
K ×3 at 0.0000 0.0000 0.5000; neighbours 6 Cl at 3.15 Å
Zn ×6 at 0.3333 0.6667 0.3616; neighbours 3 O at 1.94 Å, 1 Cl at 2.26 Å
B ×3 at 0.3333 0.6667 0.6667; neighbours 3 O at 1.37 Å
Cl ×6 at 0.3333 0.6667 0.4481; neighbours 1 Zn at 2.26 Å, 3 K at 3.15 Å
O ×9 at 0.6111 0.6667 0.6667; neighbours 1 B at 1.37 Å, 2 Zn at 1.94 Å
Volume 183.4 Å³ per formula unit, formation energy -2.159 eV/atom